Crystal structure (computed, from a machine-learned potential, ±3 kJ/mol per atom)

### CoCr3P4O16
Space group Pm (No. 6), 24 atoms in the conventional cell
Cell: a = 4.687 Å, b = 5.617 Å, c = 9.649 Å, β = 90.78 °
Cr ×1 at 0.5541 0.0000 0.7692; neighbours 6 O at 1.90–2.05 Å
Cr ×1 at 0.4471 0.5000 0.2311; neighbours 6 O at 1.92–2.01 Å
Cr ×1 at 0.0528 0.5000 0.7311; neighbours 6 O at 1.90–2.05 Å
Co ×1 at 0.9481 0.0000 0.2682; neighbours 6 O at 1.85–2.09 Å
P ×1 at 0.8805 0.5000 0.4120; neighbours 4 O at 1.50–1.57 Å
P ×1 at 0.6202 0.5000 0.9139; neighbours 4 O at 1.50–1.58 Å
P ×1 at 0.3860 0.0000 0.0878; neighbours 4 O at 1.50–1.56 Å
P ×1 at 0.1100 0.0000 0.5877; neighbours 4 O at 1.50–1.57 Å
O ×1 at 0.8217 0.5000 0.5654; neighbours 1 P at 1.51 Å, 1 Cr at 1.92 Å
O ×2 at 0.7226 0.2900 0.3365; neighbours 1 P at 1.57 Å, 1 Cr at 2.01 Å, 1 Co at 2.06 Å
O ×1 at 0.7947 0.0000 0.6119; neighbours 1 P at 1.50 Å, 1 Cr at 1.90 Å
O ×1 at 0.7057 0.0000 0.1157; neighbours 1 P at 1.52 Å, 1 Co at 1.85 Å
O ×2 at 0.7717 0.2891 0.8355; neighbours 1 P at 1.58 Å, 2 Cr at 2.02–2.05 Å
O ×1 at 0.6867 0.5000 0.0665; neighbours 1 P at 1.50 Å, 1 Cr at 1.96 Å
O ×1 at 0.3275 0.0000 0.9341; neighbours 1 P at 1.50 Å, 1 Cr at 1.93 Å
O ×2 at 0.2383 0.7870 0.1618; neighbours 1 P at 1.56 Å, 1 Cr at 2.00 Å, 1 Co at 2.09 Å
O ×1 at 0.3032 0.5000 0.8882; neighbours 1 P at 1.50 Å, 1 Cr at 1.90 Å
O ×1 at 0.1963 0.5000 0.3867; neighbours 1 P at 1.50 Å, 1 Cr at 1.92 Å
O ×2 at 0.2668 0.7893 0.6645; neighbours 1 P at 1.57 Å, 2 Cr at 2.02–2.05 Å
O ×1 at 0.1667 0.0000 0.4340; neighbours 1 P at 1.51 Å, 1 Co at 1.89 Å
Volume 254.0 Å³ per formula unit, formation energy -5361 kJ/mol